# Relaxed crystal structure (calculated, ±0.03 eV per atom)

Li5Co2Ni3O10
Space group P1 (No. 1), 20 atoms in the conventional cell
Cell: a = 4.906 Å, b = 4.949 Å, c = 7.466 Å, α = 102.58 °, β = 109.07 °, γ = 99.44 °
Li ×1 at 0.0012 0.0013 0.5016; neighbours 6 O at 2.00–2.06 Å
Li ×1 at 0.2077 0.5000 0.4166; neighbours 6 O at 1.99–2.23 Å
Li ×1 at 0.7960 0.4990 0.5875; neighbours 6 O at 1.99–2.19 Å
Li ×1 at 0.3856 0.4862 0.7788; neighbours 6 O at 1.98–2.22 Å
Li ×1 at 0.6226 0.5202 0.2211; neighbours 6 O at 1.97–2.24 Å
Co ×1 at 0.5951 0.9948 0.6962; neighbours 6 O at 1.89–1.97 Å
Co ×1 at 0.4050 0.0054 0.3047; neighbours 6 O at 1.88–1.97 Å
Ni ×1 at 0.9996 0.4999 0.9981; neighbours 6 O at 1.98–2.10 Å
Ni ×1 at 0.1986 0.9982 0.8956; neighbours 6 O at 1.86–2.03 Å
Ni ×1 at 0.7979 0.9996 0.1014; neighbours 6 O at 1.87–1.92 Å
O ×1 at 0.7919 0.7676 0.8605; neighbours 3 Ni at 1.90–2.05 Å, 1 Co at 1.97 Å, 2 Li at 2.05–2.19 Å
O ×1 at 0.1794 0.2170 0.1394; neighbours 3 Ni at 1.90–2.07 Å, 1 Co at 1.97 Å, 2 Li at 2.18–2.24 Å
O ×1 at 0.6150 0.2271 0.9486; neighbours 3 Ni at 1.90–2.03 Å, 1 Co at 1.95 Å, 2 Li at 2.18–2.21 Å
O ×1 at 0.4083 0.7814 0.0569; neighbours 3 Ni at 1.92–2.10 Å, 1 Co at 1.94 Å, 2 Li at 2.14–2.22 Å
O ×1 at 0.4192 0.2278 0.5473; neighbours 2 Co at 1.88 Å, 4 Li at 1.99–2.05 Å
O ×1 at 0.5799 0.7720 0.4514; neighbours 2 Co at 1.88 Å, 4 Li at 1.99–2.08 Å
O ×1 at 0.0070 0.7751 0.2385; neighbours 2 Ni at 1.88–1.99 Å, 1 Co at 1.94 Å, 3 Li at 2.04–2.23 Å
O ×1 at 0.9912 0.2249 0.7583; neighbours 2 Ni at 1.88–1.98 Å, 1 Co at 1.93 Å, 3 Li at 2.01–2.18 Å
O ×1 at 0.2181 0.7764 0.6663; neighbours 1 Ni at 1.86 Å, 1 Co at 1.90 Å, 4 Li at 1.98–2.11 Å
O ×1 at 0.7806 0.2260 0.3313; neighbours 1 Ni at 1.87 Å, 1 Co at 1.91 Å, 4 Li at 1.97–2.11 Å
Volume 161.7 Å³ per formula unit, formation energy -32.12 eV per formula unit